# Crystal structures (computed, ±5 kJ/mol per atom)

Er3GaO6
Space group Cmc2_1 (No. 36), 40 atoms in the conventional cell
Cell: a = 8.758 Å, b = 10.969 Å, c = 5.357 Å
Er ×4 at 0.0000 0.8976 0.9303; neighbours 7 O at 2.24–2.39 Å
Er ×8 at 0.3075 0.1050 0.9782; neighbours 7 O at 2.17–2.53 Å
Ga ×4 at 0.0000 0.6937 0.5094; neighbours 4 O at 1.83–1.87 Å
O ×4 at 0.0000 0.7157 0.1708; neighbours 1 Ga at 1.83 Å, 3 Er at 2.32–2.38 Å
O ×4 at 0.0000 0.5388 0.6535; neighbours 1 Ga at 1.87 Å, 4 Er at 2.49–2.53 Å
O ×8 at 0.1604 0.0174 0.7047; neighbours 4 Er at 2.17–2.27 Å
O ×8 at 0.8415 0.2356 0.1899; neighbours 1 Ga at 1.86 Å, 3 Er at 2.24–2.39 Å
Volume 128.7 Å³ per formula unit, formation energy −3426 kJ/mol

---

KBH4
Space group P4_2/nmc (No. 137), 12 atoms in the conventional cell, origin choice 2
Cell: a = 4.629 Å, c = 6.489 Å
K ×2 at 0.2500 0.7500 0.7500; neighbours 12 H at 2.73–2.75 Å, 6 B at 3.24–3.27 Å
B ×2 at 0.7500 0.2500 0.7500; neighbours 4 H at 1.22 Å, 6 K at 3.24–3.27 Å
H ×8 at 0.0342 0.7500 0.1412; neighbours 1 B at 1.22 Å, 3 K at 2.73–2.75 Å
Volume 69.5 Å³ per formula unit, formation energy −257 kJ/mol
Same arrangement of atoms: NaBH4

---

Pb6LaBrO7
Space group Cmcm (No. 63), 60 atoms in the conventional cell
Cell: a = 9.503 Å, b = 15.957 Å, c = 8.140 Å
La ×4 at 0.0000 0.5000 0.5000; neighbours 8 O at 2.52–2.58 Å
Pb ×8 at 0.2072 0.1044 0.7500; neighbours 3 O at 2.22–2.28 Å, 2 Br at 3.29 Å
Pb ×8 at 0.7422 0.8671 0.7500; neighbours 4 O at 2.15–2.47 Å
Pb ×8 at 0.0000 0.2665 0.0096; neighbours 3 O at 2.18–2.23 Å
Br ×4 at 0.0000 0.0000 0.5000; neighbours 4 Pb at 3.29 Å
O ×8 at 0.3441 0.9917 0.7500; neighbours 2 Pb at 2.15–2.22 Å, 2 La at 2.52 Å
O ×16 at 0.6534 0.1328 0.5295; neighbours 3 Pb at 2.18–2.43 Å, 1 La at 2.58 Å
O ×4 at 0.0000 0.3111 0.7500; neighbours 4 Pb at 2.23–2.47 Å
Volume 308.6 Å³ per formula unit, formation energy −2288 kJ/mol

* * *

# Crystal structures (±0.05 eV per atom)

### Li2CuSn
Space group F-43m (No. 216), 16 atoms in the conventional cell
Cell: a = 6.231 Å
Li ×4 at 0.7500 0.7500 0.2500; neighbours 4 Cu at 2.70 Å, 4 Li at 2.70 Å, 6 Sn at 3.12 Å
Li ×4 at 0.0000 0.5000 0.0000; neighbours 4 Sn at 2.70 Å, 4 Li at 2.70 Å, 6 Cu at 3.12 Å
Cu ×4 at 0.0000 0.0000 0.0000; neighbours 10 Li at 2.70–3.12 Å, 4 Sn at 2.70 Å
Sn ×4 at 0.2500 0.7500 0.2500; neighbours 4 Cu at 2.70 Å, 10 Li at 2.70–3.12 Å
Volume 60.5 Å³ per formula unit, formation energy -1.41 eV per formula unit

---

### CaNb4O8
Space group Pmmn (No. 59), 78 atoms in the conventional cell, origin choice 2
Cell: a = 7.087 Å, b = 10.273 Å, c = 13.022 Å
Ca ×2 at 0.2500 0.7500 0.0040; neighbours 8 O at 2.32–2.54 Å
Ca ×2 at 0.7500 0.2500 0.2465; neighbours 8 O at 2.34–2.53 Å
Ca ×2 at 0.7500 0.2500 0.5207; neighbours 8 O at 2.25–2.56 Å
Nb ×8 at 0.9795 0.9695 0.1269; neighbours 6 O at 1.99–2.20 Å
Nb ×2 at 0.7500 0.7500 0.2290; neighbours 4 O at 2.01 Å, 1 Nb at 2.61 Å
Nb ×8 at 0.4765 0.0315 0.3745; neighbours 6 O at 1.95–2.16 Å
Nb ×2 at 0.2500 0.2500 0.4760; neighbours 4 O at 2.02 Å, 1 Nb at 2.59 Å
Nb ×2 at 0.7500 0.7500 0.7227; neighbours 4 O at 2.02 Å, 1 Nb at 2.59 Å
Nb ×2 at 0.2500 0.2500 0.9715; neighbours 4 O at 2.03 Å, 1 Nb at 2.61 Å
O ×4 at 0.7500 0.4235 0.6257; neighbours 2 Nb at 1.95 Å, 1 Ca at 2.25 Å
O ×8 at 0.9490 0.6188 0.7636; neighbours 3 Nb at 2.02–2.15 Å, 1 Ca at 2.53 Å
O ×4 at 0.7500 0.4188 0.8774; neighbours 2 Nb at 1.99 Å, 1 Ca at 2.32 Å
O ×8 at 0.9491 0.6176 0.9888; neighbours 3 Nb at 2.02–2.20 Å, 1 Ca at 2.54 Å
O ×4 at 0.7500 0.4166 0.1238; neighbours 2 Nb at 2.00 Å, 2 Ca at 2.34–2.39 Å
O ×8 at 0.9367 0.8908 0.2641; neighbours 3 Nb at 1.99–2.13 Å
O ×4 at 0.7500 0.4047 0.3787; neighbours 2 Nb at 2.05 Å, 2 Ca at 2.34–2.44 Å
O ×8 at 0.9460 0.8844 0.4856; neighbours 3 Nb at 2.02–2.16 Å, 1 Ca at 2.56 Å
Volume 158.0 Å³ per formula unit, formation energy -36.81 eV per formula unit

---

### Sc2PdPt
Space group Fm-3m (No. 225), 16 atoms in the conventional cell
Cell: a = 6.535 Å
Sc ×8 at 0.2500 0.2500 0.2500; neighbours 4 Pd at 2.83 Å, 4 Pt at 2.83 Å, 6 Sc at 3.27 Å
Pd ×4 at 0.0000 0.5000 0.0000; neighbours 8 Sc at 2.83 Å, 6 Pt at 3.27 Å
Pt ×4 at 0.5000 0.5000 0.0000; neighbours 8 Sc at 2.83 Å, 6 Pd at 3.27 Å
Volume 69.8 Å³ per formula unit, formation energy -4.36 eV per formula unit